# Relaxed crystal structures (calculated, machine-learned potential, ±0.05 eV/atom)

NaPd3Sn2
Space group P6mm (No. 183), 6 atoms in the conventional cell
Cell: a = 5.698 Å, c = 4.227 Å
Na ×1 at 0.0000 0.0000 0.2146; neighbours 6 Pd at 3.00 Å, 6 Sn at 3.49 Å
Sn ×2 at 0.6667 0.3333 0.4920; neighbours 6 Pd at 2.67 Å, 3 Sn at 3.29 Å, 3 Na at 3.49 Å
Pd ×3 at 0.0000 0.5000 0.9905; neighbours 4 Sn at 2.67 Å, 4 Pd at 2.85 Å, 2 Na at 3.00 Å
Volume 118.9 Å³ per formula unit, formation energy -0.524 eV/atom

NaPd2Sn
Space group Fm-3m (No. 225), 16 atoms in the conventional cell
Cell: a = 6.427 Å
Na ×4 at 0.0000 0.0000 0.0000; neighbours 8 Pd at 2.78 Å, 6 Sn at 3.21 Å
Sn ×4 at 0.0000 0.0000 0.5000; neighbours 8 Pd at 2.78 Å, 6 Na at 3.21 Å
Pd ×8 at 0.2500 0.2500 0.7500; neighbours 4 Sn at 2.78 Å, 4 Na at 2.78 Å, 6 Pd at 3.21 Å
Volume 66.4 Å³ per formula unit, formation energy -0.436 eV/atom

NaPd2Tl
Space group Fm-3m (No. 225), 16 atoms in the conventional cell
Cell: a = 6.502 Å
Na ×4 at 0.5000 0.0000 0.5000; neighbours 8 Pd at 2.82 Å, 6 Tl at 3.25 Å
Tl ×4 at 0.0000 0.0000 0.5000; neighbours 8 Pd at 2.82 Å, 6 Na at 3.25 Å
Pd ×8 at 0.2500 0.7500 0.2500; neighbours 4 Tl at 2.82 Å, 4 Na at 2.82 Å, 6 Pd at 3.25 Å
Volume 68.7 Å³ per formula unit, formation energy -0.222 eV/atom

NaPdTl2
Space group Fm-3m (No. 225), 16 atoms in the conventional cell
Cell: a = 6.856 Å
Na ×4 at 0.0000 0.5000 0.0000; neighbours 8 Tl at 2.97 Å, 6 Pd at 3.43 Å
Tl ×8 at 0.2500 0.2500 0.2500; neighbours 4 Pd at 2.97 Å, 4 Na at 2.97 Å, 6 Tl at 3.43 Å
Pd ×4 at 0.0000 0.0000 0.0000; neighbours 8 Tl at 2.97 Å, 6 Na at 3.43 Å
Volume 80.6 Å³ per formula unit, formation energy -0.203 eV/atom